NaAlSiO4 polymorphs (calculated, ±5 kJ/mol)

1) P6_1, 87.7 Å³ per formula unit, relative energy 1.1 kJ/mol; a = 9.931 Å, c = 24.639 Å
   Na: 6 to 8 O at 2.28–3.01 Å
   Al: 4 O at 1.72–1.75 Å
   Si: 4 O at 1.61–1.63 Å
   O: 1 Si at 1.61–1.63 Å, 1 Al at 1.72–1.75 Å, 1 to 2 Na at 2.28–3.01 Å
2) Pca2_1, 91.7 Å³ per formula unit, relative energy 0.0 kJ/mol; a = 10.226 Å, b = 5.144 Å, c = 13.952 Å
   Na: 6 O at 2.32–3.01 Å
   Al: 4 O at 1.74 Å
   Si: 4 O at 1.61 Å
   O: 1 Si at 1.61 Å, 1 Al at 1.74 Å, 1 to 2 Na at 2.32–3.01 Å
3) P2_13, 97.7 Å³ per formula unit, relative energy 12.5 kJ/mol; a = 7.310 Å
   Na: 6 O at 2.28–3.02 Å
   Al: 4 O at 1.72–1.75 Å
   Si: 4 O at 1.60–1.62 Å
   O: 1 Si at 1.60–1.62 Å, 1 Al at 1.72–1.75 Å, 0 to 2 Na at 2.28–3.02 Å
4) P2_1, 89.4 Å³ per formula unit, relative energy 2.6 kJ/mol; a = 9.857 Å, b = 8.339 Å, c = 9.973 Å, β = 119.3 °
   Na: 4 to 8 O at 2.34–3.04 Å
   Al: 4 O at 1.73–1.75 Å
   Si: 4 O at 1.61–1.63 Å
   O: 1 Si at 1.61–1.63 Å, 1 Al at 1.73–1.75 Å, 1 to 2 Na at 2.34–3.04 Å